# Relaxed crystal structures (computed, from a machine-learned potential, ±0.03 eV/atom)

SnO
Space group P4/mmm (No. 123), 2 atoms in the conventional cell
Cell: a = 3.209 Å, c = 2.905 Å
Sn ×1 at 0.5000 0.5000 0.0000
O ×1 at 0.0000 0.0000 0.0000
Volume 29.9 Å³ per formula unit, formation energy -0.968 eV/atom

SnO2
Space group P1 (No. 1), 90 atoms in the conventional cell
Cell: a = 10.475 Å, b = 10.566 Å, c = 10.950 Å, α = 93.76 °, β = 98.27 °, γ = 90.91 °
Sn: neighbours 4 to 8 O at 1.90–2.91 Å
O: neighbours 2 to 4 Sn at 1.90–2.91 Å, 0 to 1 O at 1.48 Å
Volume 39.9 Å³ per formula unit, formation energy -1.650 eV/atom

Sn3O4
Space group Pmmm (No. 47), 7 atoms in the conventional cell
Cell: a = 2.983 Å, b = 5.746 Å, c = 7.008 Å
Sn ×2 at 0.0000 0.0000 0.7997
Sn ×1 at 0.5000 0.5000 0.5000
O ×4 at 0.5000 0.7749 0.7191
Volume 120.1 Å³ per formula unit, formation energy -1.363 eV/atom

# Median bond lengths in relaxed crystals

Sn(II)–O: neighbours 3; average length, median 2.12 Å; average length, middle 80% 2.04–2.17 Å; crystals 52; example Na4SnO3. Sn(II)–O: neighbours 4; average length, median 2.25 Å; average length, middle 80% 2.17–2.34 Å; crystals 34; example BaMg14SnO16. Sn(II)–O: neighbours 5; average length, median 2.25 Å; average length, middle 80% 2.13–2.38 Å; crystals 10; example Li2SnP2O7. Sn(II)–O: neighbours 6; average length, median 2.27 Å; average length, middle 80% 2.11–2.52 Å; crystals 6; example BaMg30SnO32.

# Mixtures of solids and their lowest-energy products at 0 K

SnO2 + Sc2O3: no products of lower energy found
Rb2Se + WSe2: no products of lower energy found
3 Np2Se5 + 10 Ag -> 5 Ag2Se + 2 Np3Se5   -0.54 ± 1.2 eV
Ho2Te3 + 3 GeTe -> 3 Ge + 2 HoTe3   -0.02 ± 0.4 eV
FeF2 + ZnF2: no products of lower energy found
21 TaI5 + 35 Sm -> 6 Ta + 35 SmI2 + 5 Ta3I7   -157.66 ± 0.8 eV

SnO2 + Li2O → Li2SnO3
Formation energies (kcal/mol): SnO2 -138; Li2O -144; Li2SnO3 -300.
ΔE = 1×(-300) − 1×(-138) − 1×(-144) = -18 ± 2 kcal/mol

Ho2S3 + OsS2: no products of lower energy found

3 SnBr2 + 2 Sc → 3 Sn + 2 ScBr3
Formation energies (kcal/mol): SnBr2 -58; Sc 0; Sn 0; ScBr3 -170.
ΔE = 3×(0) + 2×(-170) − 3×(-58) − 2×(0) = -166 ± 5 kcal/mol

ZnF2 + Bi: no products of lower energy found

EuS + CaS: no products of lower energy found

2 Rb2S + Al2S3 → Rb4Al2S5
Formation energies (kcal/mol): Rb2S -83.8; Al2S3 -152.5; Rb4Al2S5 -388.8.
ΔE = 1×(-388.8) − 2×(-83.8) − 1×(-152.5) ≈ -69 ± 6 kcal/mol

NdCl3 + TiCl4: no products of lower energy found

ScBr3 + CoBr2: no products of lower energy found